Relaxed crystal structures (calculated, machine-learned potential, ±0.07 eV/atom)

### U2Pt2In
Space group P4_2/mnm (No. 136), 20 atoms in the conventional cell
Cell: a = 7.682 Å, c = 7.345 Å
U ×4 at 0.3180 0.6820 0.5000; neighbours 6 Pt at 2.85–2.96 Å, 4 In at 3.36 Å, 7 U at 3.68–4.20 Å
U ×4 at 0.8411 0.8411 0.5000; neighbours 6 Pt at 2.82–3.00 Å, 4 In at 3.42 Å, 7 U at 3.45–4.20 Å
In ×4 at 0.0000 0.5000 0.2500; neighbours 4 Pt at 3.01 Å, 8 U at 3.36–3.42 Å
Pt ×8 at 0.1316 0.8684 0.2278; neighbours 6 U at 2.82–3.00 Å, 2 Pt at 2.86–3.35 Å, 2 In at 3.01 Å
Volume 108.3 Å³ per formula unit, formation energy −0.711 eV/atom
Same arrangement of atoms: Sc2Au2Sn, Tm2Au2In, Ho2Au2Sn, Y2Au2Sn

### U2Pt2In
Space group P4/mbm (No. 127), 10 atoms in the conventional cell
Cell: a = 7.654 Å, c = 3.716 Å
U ×4 at 0.3285 0.1715 0.0000; neighbours 6 Pt at 2.83–2.99 Å, 4 In at 3.39 Å, 7 U at 3.71–4.01 Å
In ×2 at 0.0000 0.0000 0.5000; neighbours 4 Pt at 3.00 Å, 8 U at 3.39 Å
Pt ×4 at 0.1313 0.3687 0.5000; neighbours 6 U at 2.83–2.99 Å, 1 Pt at 2.84 Å, 2 In at 3.00 Å
Volume 108.9 Å³ per formula unit, formation energy −0.711 eV/atom
Same arrangement of atoms: Tm2Au2Sn, Tm2Au2In, U2Ir2Sn, Zr2Au2In

### YPt2In
Space group P6_3/mmc (No. 194), 8 atoms in the conventional cell
Cell: a = 4.510 Å, c = 8.886 Å
Y ×2 at 0.6667 0.3333 0.7500; neighbours 8 Pt at 2.97–3.01 Å, 6 In at 3.42 Å, 6 Y at 4.51 Å
In ×2 at 0.0000 0.0000 0.0000; neighbours 6 Pt at 2.72 Å, 6 Y at 3.42 Å
Pt ×4 at 0.6667 0.3333 0.0892; neighbours 3 In at 2.72 Å, 4 Pt at 2.86–3.05 Å, 4 Y at 2.97–3.01 Å
Volume 78.3 Å³ per formula unit, formation energy −1.006 eV/atom
Same arrangement of atoms: CePd2In, MgLaCu2, YPt2Sn, HfPt2Al